Mixtures of solids and their lowest-energy products at 0 K (calculated, machine-learned potential)

La2Se3 + Li2Se: no products of lower energy found
3 SiTe2 + 2 U = 3 Si + 2 UTe3   -675 ± 40 kJ/mol
3 ThBr4 + 4 Lu = 3 Th + 4 LuBr3   -234 ± 40 kJ/mol
ScI3 + In: no products of lower energy found
OsS2 + Ac2S3: no products of lower energy found
In2O3 + Pd: no products of lower energy found
Cs2S + CoS = Cs2CoS2   -70 ± 11 kJ/mol
2 ReCl4 + Pt = PtCl2 + 2 ReCl3   -34 ± 20 kJ/mol